## Crystal structures (calculated, from a machine-learned potential, ±0.07 eV/atom)

ThFe2Si2
Space group I4/mmm (No. 139), 10 atoms in the conventional cell
Cell: a = 4.043 Å, c = 9.612 Å
Th ×2; neighbours 8 Fe at 3.14 Å, 10 Si at 3.14–3.50 Å, 4 Th at 4.04 Å
Fe ×4; neighbours 4 Si at 2.30 Å, 4 Fe at 2.86 Å, 4 Th at 3.14 Å
Si ×4; neighbours 4 Fe at 2.30 Å, 1 Si at 2.61 Å, 5 Th at 3.14–3.50 Å
Volume 78.5 Å³ per formula unit, formation energy -0.671 eV/atom
Same arrangement of atoms: NdNi2Si2, SrNi2Ge2, DyNi2P2, TbFe2Si2

---

TiFeSi2
Space group Pbam (No. 55), 48 atoms in the conventional cell
Cell: a = 8.552 Å, b = 9.494 Å, c = 7.579 Å
Ti ×4; neighbours 7 Si at 2.58–2.71 Å, 6 Fe at 2.87–2.99 Å, 4 Ti at 3.13–3.15 Å
Ti ×8; neighbours 8 Si at 2.55–2.80 Å, 4 Fe at 2.83–2.91 Å, 5 Ti at 3.10–3.96 Å
Fe ×8; neighbours 6 Si at 2.26–2.45 Å, 1 Fe at 2.56 Å, 5 Ti at 2.84–2.99 Å
Fe ×4; neighbours 6 Si at 2.34–2.39 Å, 2 Fe at 2.56 Å, 4 Ti at 2.83–2.89 Å
Si ×4; neighbours 2 Fe at 2.26 Å, 1 Si at 2.41 Å, 4 Ti at 2.78–2.80 Å
Si ×4; neighbours 2 Fe at 2.26 Å, 1 Si at 2.36 Å, 6 Ti at 2.58–2.67 Å
Si ×4; neighbours 4 Fe at 2.35–2.41 Å, 5 Ti at 2.55–2.71 Å
Si ×4; neighbours 4 Fe at 2.39–2.45 Å, 2 Ti at 2.68 Å
Si ×8; neighbours 3 Fe at 2.32–2.39 Å, 1 Si at 2.33 Å, 3 Ti at 2.62–2.72 Å
Volume 51.3 Å³ per formula unit, formation energy -0.603 eV/atom

---

Ti2FeSi
Space group F-43m (No. 216), 16 atoms in the conventional cell
Cell: a = 5.996 Å
Ti ×4; neighbours 4 Ti at 2.60 Å, 4 Fe at 2.60 Å, 6 Si at 3.00 Å
Ti ×4; neighbours 4 Si at 2.60 Å, 4 Ti at 2.60 Å, 6 Fe at 3.00 Å
Fe ×4; neighbours 10 Ti at 2.60–3.00 Å, 4 Si at 2.60 Å
Si ×4; neighbours 4 Fe at 2.60 Å, 10 Ti at 2.60–3.00 Å
Volume 53.9 Å³ per formula unit, formation energy -0.290 eV/atom
Same arrangement of atoms: Li2PtGa, ReCoGe2, Li2AgIn, Li2AuAl

---

TiFe2Si
Space group Fm-3m (No. 225), 16 atoms in the conventional cell
Cell: a = 5.692 Å
Ti ×4; neighbours 8 Fe at 2.46 Å, 6 Si at 2.85 Å
Fe ×8; neighbours 4 Si at 2.46 Å, 4 Ti at 2.46 Å, 6 Fe at 2.85 Å
Si ×4; neighbours 8 Fe at 2.46 Å, 6 Ti at 2.85 Å
Volume 46.1 Å³ per formula unit, formation energy -0.595 eV/atom
Same arrangement of atoms: ScCu2Ga, Ho2IrPd, BeMnRu2, MnNi2Ge